Relaxed crystal structures (computed, machine-learned potential, ±1.2 kcal/mol per atom)

CePdSn
Space group Pnma (No. 62), 12 atoms in the conventional cell
Cell: a = 7.460 Å, b = 4.682 Å, c = 7.892 Å
Ce ×4 at 0.0119 0.2500 0.2005; neighbours 6 Pd at 3.10–3.42 Å, 6 Sn at 3.23–3.37 Å, 6 Ce at 3.81–4.68 Å
Sn ×4 at 0.6863 0.2500 0.9122; neighbours 4 Pd at 2.71–2.89 Å, 6 Ce at 3.23–3.37 Å
Pd ×4 at 0.7005 0.7500 0.0838; neighbours 4 Sn at 2.71–2.89 Å, 6 Ce at 3.10–3.42 Å
Volume 68.9 Å³ per formula unit, formation energy -72 kcal/mol

---

PuMo2O8
Space group Pbca (No. 61), 88 atoms in the conventional cell
Cell: a = 9.378 Å, b = 14.097 Å, c = 10.120 Å
Pu ×8 at 0.2744 0.8908 0.4665; neighbours 8 O at 2.28–2.38 Å
Mo ×8 at 0.0072 0.5600 0.2249; neighbours 4 O at 1.76–1.79 Å
Mo ×8 at 0.1929 0.8507 0.1049; neighbours 4 O at 1.76 Å
O ×8 at 0.3857 0.6227 0.1760; neighbours 1 Mo at 1.76 Å, 1 Pu at 2.37 Å
O ×8 at 0.2614 0.9656 0.0764; neighbours 1 Mo at 1.77 Å, 1 Pu at 2.33 Å
O ×8 at 0.1312 0.5116 0.3374; neighbours 1 Mo at 1.76 Å, 1 Pu at 2.32 Å
O ×8 at 0.2379 0.8189 0.2678; neighbours 1 Mo at 1.76 Å, 1 Pu at 2.28 Å
O ×8 at 0.0896 0.6374 0.1077; neighbours 1 Mo at 1.79 Å, 1 Pu at 2.28 Å
O ×8 at 0.2754 0.7293 0.4958; neighbours 1 Mo at 1.76 Å, 1 Pu at 2.30 Å
O ×8 at 0.0823 0.9671 0.3561; neighbours 1 Mo at 1.76 Å, 1 Pu at 2.38 Å
O ×8 at 0.0068 0.8529 0.0797; neighbours 1 Mo at 1.76 Å, 1 Pu at 2.29 Å
Volume 167.2 Å³ per formula unit, formation energy -604 kcal/mol

---

CdBi8Cl10O8
Space group Cmmm (No. 65), 54 atoms in the conventional cell
Cell: a = 5.444 Å, b = 35.172 Å, c = 5.444 Å
Cd ×2 at 0.0000 0.0000 0.0000; neighbours 6 Cl at 2.56–2.72 Å
Bi ×4 at 0.5000 0.6098 0.5000; neighbours 4 O at 2.30 Å, 4 Cl at 3.01 Å
Bi ×4 at 0.0000 0.6098 0.0000; neighbours 4 O at 2.30 Å, 4 Cl at 3.01 Å
Bi ×4 at 0.5000 0.8190 0.5000; neighbours 4 O at 2.30 Å, 4 Cl at 3.03 Å
Bi ×4 at 0.0000 0.8182 0.0000; neighbours 4 O at 2.30 Å, 4 Cl at 3.02 Å
Cl ×4 at 0.5000 0.9266 0.5000; neighbours 4 Bi at 3.01 Å
Cl ×4 at 0.0000 0.9271 0.0000; neighbours 1 Cd at 2.56 Å, 4 Bi at 3.02 Å
Cl ×2 at 0.0000 0.5000 0.0000; neighbours 2 Cd at 2.72 Å
Cl ×2 at 0.5000 0.5000 0.5000; neighbours 2 Cd at 2.72 Å
Cl ×4 at 0.5000 0.7190 0.5000; neighbours 4 Bi at 3.02 Å
Cl ×4 at 0.0000 0.7190 0.0000; neighbours 4 Bi at 3.02 Å
O ×16 at 0.2515 0.6456 0.2485; neighbours 4 Bi at 2.30 Å
Volume 521.2 Å³ per formula unit, formation energy -788 kcal/mol

* * *

Relaxed crystal structure (±0.03 eV/atom)

Li2FeW2O8
Space group C2 (No. 5), 26 atoms in the conventional cell
Cell: a = 6.873 Å, b = 8.497 Å, c = 6.804 Å, β = 90.12 °
Li ×2 at 0.0000 0.7391 0.0000; neighbours 4 O at 1.95–1.99 Å
Li ×2 at 0.5000 0.7305 0.5000; neighbours 4 O at 1.91–1.97 Å
Fe ×2 at 0.0000 0.7377 0.5000; neighbours 4 O at 2.00–2.02 Å
W ×4 at 0.7425 0.4847 0.2412; neighbours 4 O at 1.74–1.83 Å
O ×4 at 0.7552 0.3398 0.4390; neighbours 1 W at 1.83 Å, 1 Li at 1.97 Å, 1 Fe at 2.00 Å
O ×4 at 0.7810 0.8834 0.9802; neighbours 1 W at 1.74 Å, 1 Li at 1.95 Å
O ×4 at 0.5303 0.5916 0.2813; neighbours 1 W at 1.74 Å, 1 Li at 1.91 Å
O ×4 at 0.0529 0.6210 0.7532; neighbours 1 W at 1.82 Å, 1 Li at 1.99 Å, 1 Fe at 2.02 Å
Volume 198.7 Å³ per formula unit, formation energy -2.071 eV/atom